Relaxed crystal structures (computed, from a machine-learned potential, ±0.05 eV/atom)

### Li2Fe3NbO8
Space group P4_332 (No. 212), 56 atoms in the conventional cell
Cell: a = 8.431 Å
Li ×8 at 0.4989 0.4989 0.4989; neighbours 4 O at 1.97–2.00 Å
Nb ×4 at 0.6250 0.3750 0.8750; neighbours 6 O at 1.99 Å
Fe ×12 at 0.6181 0.6319 0.1250; neighbours 6 O at 1.96–2.08 Å
O ×24 at 0.6145 0.6103 0.8845; neighbours 1 Nb at 1.99 Å, 1 Li at 2.00 Å, 2 Fe at 2.04–2.08 Å
O ×8 at 0.6138 0.1138 0.3862; neighbours 3 Fe at 1.96 Å, 1 Li at 1.97 Å
Volume 149.8 Å³ per formula unit, formation energy -2.117 eV/atom
Same arrangement of atoms: Li2NbV3O8, Li2Co3NiO8, Li2MnTi3O8, Li2Co3TiO8

### Rb5Cu2CeN12O24
Space group P1 (No. 1), 88 atoms in the conventional cell
Cell: a = 10.676 Å, b = 11.123 Å, c = 11.128 Å, α = 89.31 °, β = 84.92 °, γ = 88.43 °
Rb: neighbours 9 to 12 O at 2.73–3.63 Å
Ce: neighbours 9 O at 2.41–2.66 Å
Cu: neighbours 4 N at 1.99–2.09 Å
N: neighbours 2 O at 1.22–1.29 Å, 0 to 1 Cu at 1.99–2.09 Å
O: neighbours 1 N at 1.22–1.29 Å, 0 to 3 Rb at 2.73–3.63 Å, 0 to 1 Ce at 2.41–2.66 Å
Volume 657.9 Å³ per formula unit, formation energy -0.768 eV/atom

### Li4Cu3Cr3Sb2O16
Space group P1 (No. 1), 28 atoms in the conventional cell
Cell: a = 5.720 Å, b = 5.942 Å, c = 9.450 Å, α = 91.73 °, β = 90.21 °, γ = 118.77 °
Li ×1 at 0.3393 0.6776 0.9039; neighbours 4 O at 1.98–2.05 Å
Li ×1 at 0.0142 0.0240 0.9975; neighbours 4 O at 1.80–1.91 Å
Li ×1 at 0.9939 0.9939 0.4826; neighbours 4 O at 1.82–2.05 Å
Li ×1 at 0.6512 0.2944 0.3948; neighbours 4 O at 1.89–1.97 Å
Cr ×1 at 0.1827 0.3512 0.2250; neighbours 6 O at 1.84–2.04 Å
Cr ×1 at 0.3428 0.1786 0.7160; neighbours 6 O at 1.84–2.07 Å
Cr ×1 at 0.8349 0.1785 0.7159; neighbours 6 O at 1.84–2.07 Å
Cu ×1 at 0.1657 0.8274 0.2094; neighbours 6 O at 1.92–2.33 Å
Cu ×1 at 0.6600 0.8322 0.2074; neighbours 6 O at 1.91–2.38 Å
Cu ×1 at 0.8290 0.6600 0.7129; neighbours 6 O at 1.99–2.28 Å
Sb ×1 at 0.3284 0.6633 0.4917; neighbours 6 O at 1.98–2.05 Å
Sb ×1 at 0.6806 0.3572 0.9909; neighbours 6 O at 1.92–2.08 Å
O ×1 at 0.1586 0.8343 0.6006; neighbours 1 Sb at 1.98 Å, 1 Li at 1.99 Å, 1 Cu at 1.99 Å, 1 Cr at 2.07 Å
O ×1 at 0.4681 0.9356 0.3494; neighbours 1 Li at 1.90 Å, 1 Sb at 1.99 Å, 2 Cu at 2.00 Å
O ×1 at 0.3155 0.6362 0.1143; neighbours 1 Cr at 1.85 Å, 2 Cu at 1.93 Å, 1 Li at 2.01 Å
O ×1 at 0.0099 0.0225 0.2911; neighbours 1 Li at 1.82 Å, 1 Cr at 1.84 Å, 2 Cu at 1.91 Å
O ×1 at 0.0213 0.0426 0.8071; neighbours 1 Li at 1.80 Å, 2 Cr at 1.84 Å, 1 Cu at 2.15 Å
O ×1 at 0.6713 0.8325 0.6002; neighbours 1 Sb at 1.98 Å, 1 Li at 1.98 Å, 1 Cu at 1.99 Å, 1 Cr at 2.07 Å
O ×1 at 0.0207 0.4805 0.3581; neighbours 1 Li at 1.89 Å, 1 Cr at 1.92 Å, 1 Sb at 1.98 Å, 1 Cu at 2.33 Å
O ×1 at 0.4573 0.4760 0.3579; neighbours 1 Cr at 1.84 Å, 1 Li at 1.92 Å, 1 Sb at 2.02 Å, 1 Cu at 2.38 Å
O ×1 at 0.8477 0.6974 0.0809; neighbours 1 Li at 1.90 Å, 1 Sb at 1.94 Å, 2 Cu at 1.99 Å
O ×1 at 0.1648 0.3307 0.6014; neighbours 2 Cr at 1.99 Å, 1 Li at 2.05 Å, 1 Sb at 2.05 Å
O ×1 at 0.5148 0.4789 0.8348; neighbours 1 Cr at 1.90 Å, 1 Li at 1.98 Å, 1 Cu at 1.99 Å, 1 Sb at 2.08 Å
O ×1 at 0.9648 0.4795 0.8343; neighbours 1 Cr at 1.90 Å, 1 Li at 1.98 Å, 1 Cu at 1.99 Å, 1 Sb at 2.08 Å
O ×1 at 0.6311 0.2644 0.6019; neighbours 2 Cr at 1.84 Å, 1 Li at 1.97 Å, 1 Cu at 2.28 Å
O ×1 at 0.3537 0.2059 0.0930; neighbours 1 Li at 1.91 Å, 1 Sb at 1.92 Å, 1 Cr at 2.00 Å, 1 Cu at 2.29 Å
O ×1 at 0.5263 0.0517 0.8439; neighbours 2 Cr at 1.98 Å, 1 Li at 2.05 Å, 1 Sb at 2.07 Å
O ×1 at 0.8581 0.2059 0.0920; neighbours 1 Li at 1.91 Å, 1 Sb at 1.92 Å, 1 Cr at 2.04 Å, 1 Cu at 2.27 Å
Volume 281.4 Å³ per formula unit, formation energy -1.749 eV/atom

### K10Tl7
Space group P2_1/c (No. 14), 68 atoms in the conventional cell
Cell: a = 9.953 Å, b = 21.961 Å, c = 13.206 Å, β = 92.62 °
K ×4 at 0.4501 0.9777 0.7323; neighbours 3 Tl at 3.65–3.83 Å, 9 K at 4.02–4.80 Å
K ×4 at 0.1966 0.2308 0.4967; neighbours 5 Tl at 3.49–3.90 Å, 8 K at 4.03–4.48 Å
K ×4 at 0.1782 0.7159 0.4421; neighbours 5 Tl at 3.54–3.89 Å, 8 K at 4.03–4.56 Å
K ×4 at 0.8585 0.1456 0.3544; neighbours 4 Tl at 3.61–3.66 Å, 10 K at 4.09–5.01 Å
K ×4 at 0.4870 0.3774 0.4173; neighbours 3 Tl at 3.50–3.84 Å, 9 K at 3.94–5.04 Å
K ×4 at 0.1871 0.0303 0.4714; neighbours 6 Tl at 3.63–3.94 Å, 9 K at 4.06–4.60 Å
K ×4 at 0.1619 0.1056 0.1662; neighbours 4 Tl at 3.60–3.94 Å, 9 K at 3.90–4.73 Å
K ×4 at 0.4588 0.2271 0.2553; neighbours 3 Tl at 3.63–3.86 Å, 10 K at 3.94–5.04 Å
K ×4 at 0.1878 0.9750 0.9675; neighbours 4 Tl at 3.44–3.76 Å, 8 K at 3.90–5.01 Å
K ×4 at 0.4273 0.8708 0.4146; neighbours 4 Tl at 3.56–3.78 Å, 10 K at 4.06–4.95 Å
Tl ×4 at 0.0807 0.2590 0.2481; neighbours 4 Tl at 3.18–3.22 Å, 6 K at 3.49–3.82 Å
Tl ×4 at 0.0706 0.4920 0.2250; neighbours 4 Tl at 3.17–3.24 Å, 6 K at 3.44–3.83 Å
Tl ×4 at 0.2240 0.9477 0.2258; neighbours 4 Tl at 3.17–3.28 Å, 6 K at 3.47–3.84 Å
Tl ×4 at 0.7810 0.3037 0.2920; neighbours 4 Tl at 3.17–3.23 Å, 6 K at 3.54–3.79 Å
Tl ×4 at 0.0402 0.3788 0.3791; neighbours 6 Tl at 3.18–3.45 Å, 5 K at 3.70–3.94 Å
Tl ×4 at 0.9518 0.3714 0.1241; neighbours 6 Tl at 3.17–3.45 Å, 6 K at 3.66–3.94 Å
Tl ×4 at 0.2591 0.3759 0.2070; neighbours 4 Tl at 3.18–3.22 Å, 6 K at 3.50–3.86 Å
Volume 720.9 Å³ per formula unit, formation energy -0.131 eV/atom